Crystal structures (computed, ±0.05 eV/atom)

### K3NbO8
Space group I-42m (No. 121), 24 atoms in the conventional cell
Cell: a = 6.765 Å, c = 7.717 Å
K ×4; neighbours 12 O at 2.65–3.19 Å
K ×2; neighbours 8 O at 2.73 Å
Nb ×2; neighbours 8 O at 1.99–2.05 Å
O ×8; neighbours 1 O at 1.50 Å, 1 Nb at 2.05 Å, 5 K at 2.74–3.19 Å
O ×8; neighbours 1 O at 1.50 Å, 1 Nb at 1.99 Å, 3 K at 2.65–2.73 Å
Volume 176.6 Å³ per formula unit, formation energy -1.583 eV/atom

### Pr12C6I17
Space group C2/c (No. 15), 140 atoms in the conventional cell
Cell: a = 19.555 Å, b = 12.380 Å, c = 18.907 Å, β = 90.49 °
Pr ×8; neighbours 4 C at 2.61–2.80 Å, 4 I at 3.13–3.61 Å
Pr ×8; neighbours 3 C at 2.33–2.68 Å, 4 I at 3.16–3.31 Å
Pr ×8; neighbours 2 C at 2.54–2.57 Å, 5 I at 3.03–3.69 Å
Pr ×8; neighbours 1 C at 2.28 Å, 5 I at 3.13–3.24 Å
Pr ×8; neighbours 1 C at 2.29 Å, 5 I at 3.09–3.24 Å
Pr ×8; neighbours 4 C at 2.67–2.79 Å, 4 I at 3.26–3.31 Å
C ×8; neighbours 1 C at 1.41 Å, 5 Pr at 2.33–2.79 Å
C ×8; neighbours 1 C at 1.41 Å, 5 Pr at 2.29–2.80 Å
C ×8; neighbours 1 C at 1.40 Å, 5 Pr at 2.28–2.73 Å
I ×8; neighbours 3 Pr at 3.10–3.24 Å
I ×8; neighbours 3 Pr at 3.16–3.30 Å
I ×4; neighbours 4 Pr at 3.09–3.61 Å
I ×8; neighbours 3 Pr at 3.13–3.29 Å
I ×8; neighbours 4 Pr at 3.21–3.69 Å
I ×8; neighbours 2 Pr at 3.03–3.26 Å
I ×8; neighbours 3 Pr at 3.12–3.28 Å
I ×8; neighbours 3 Pr at 3.13–3.22 Å
I ×8; neighbours 4 Pr at 3.14–3.31 Å
Volume 1144.3 Å³ per formula unit, formation energy -1.338 eV/atom

### MgH6S2O3
Space group P1 (No. 1), 48 atoms in the conventional cell
Cell: a = 6.081 Å, b = 8.429 Å, c = 14.132 Å, α = 73.92 °, β = 83.54 °, γ = 86.53 °
Mg ×1; neighbours 4 O at 2.02–2.06 Å, 1 S at 2.59 Å
Mg ×1; neighbours 4 O at 2.02–2.05 Å, 1 S at 2.60 Å
Mg ×1; neighbours 4 O at 2.02–2.04 Å, 1 S at 2.58 Å
Mg ×1; neighbours 4 O at 2.02–2.06 Å, 1 S at 2.59 Å
H ×1
H ×1
H ×1
H ×1
H ×1
H ×1
H ×1; neighbours 1 H at 0.74 Å
H ×1
H ×1; neighbours 1 S at 1.35 Å
H ×1; neighbours 1 S at 1.35 Å
H ×1; neighbours 1 S at 1.34 Å
H ×1; neighbours 1 S at 1.34 Å
H ×1; neighbours 1 S at 1.34 Å
H ×1; neighbours 1 S at 1.35 Å
H ×1; neighbours 1 S at 1.34 Å
H ×1; neighbours 1 S at 1.35 Å
H ×1
H ×1
H ×1; neighbours 1 H at 0.74 Å
H ×1
H ×1
H ×1
H ×1
H ×1
S ×1; neighbours 3 O at 1.51–1.62 Å
S ×1; neighbours 3 O at 1.51–1.60 Å
S ×1; neighbours 3 O at 1.51–1.61 Å
S ×1; neighbours 3 O at 1.51–1.62 Å
S ×1; neighbours 2 H at 1.35 Å, 1 Mg at 2.60 Å
S ×1; neighbours 2 H at 1.34 Å, 1 Mg at 2.59 Å
S ×1; neighbours 2 H at 1.34 Å, 1 Mg at 2.59 Å
S ×1; neighbours 2 H at 1.34 Å, 1 Mg at 2.58 Å
O ×1; neighbours 1 S at 1.51 Å, 1 Mg at 2.02 Å
O ×1; neighbours 1 S at 1.51 Å, 1 Mg at 2.02 Å
O ×1; neighbours 1 S at 1.51 Å, 1 Mg at 2.02 Å
O ×1; neighbours 1 S at 1.51 Å, 1 Mg at 2.02 Å
O ×1; neighbours 1 S at 1.51 Å, 1 Mg at 2.02 Å
O ×1; neighbours 1 S at 1.51 Å, 1 Mg at 2.02 Å
O ×1; neighbours 1 S at 1.51 Å, 1 Mg at 2.04 Å
O ×1; neighbours 1 S at 1.52 Å, 1 Mg at 2.04 Å
O ×1; neighbours 1 S at 1.62 Å, 2 Mg at 2.04 Å
O ×1; neighbours 1 S at 1.60 Å, 2 Mg at 2.02–2.06 Å
O ×1; neighbours 1 S at 1.61 Å, 2 Mg at 2.03–2.06 Å
O ×1; neighbours 1 S at 1.62 Å, 2 Mg at 2.04 Å
Volume 172.8 Å³ per formula unit, formation energy -0.840 eV/atom

### Li26B72O3
Space group P1 (No. 1), 101 atoms in the conventional cell
Cell: a = 8.144 Å, b = 8.149 Å, c = 16.496 Å, α = 90.26 °, β = 90.06 °, γ = 119.96 °
Li: neighbours 0 to 2 O at 1.83–2.07 Å, 0 to 12 B at 2.19–2.65 Å, 0 to 3 Li at 2.46–3.19 Å
B: neighbours 5 B at 1.65–1.82 Å, 0 to 4 Li at 2.19–2.65 Å
O: neighbours 5 to 6 Li at 1.83–2.07 Å
Volume 948.6 Å³ per formula unit, formation energy -0.337 eV/atom

### Ba2PbPrO6
Space group C2/m (No. 12), 20 atoms in the conventional cell
Cell: a = 10.521 Å, b = 6.073 Å, c = 6.127 Å, β = 125.45 °
Ba ×4; neighbours 12 O at 2.71–3.41 Å
Pr ×2; neighbours 6 O at 2.20 Å
Pb ×2; neighbours 6 O at 2.15 Å
O ×8; neighbours 1 Pb at 2.15 Å, 1 Pr at 2.20 Å, 4 Ba at 2.83–3.27 Å
O ×4; neighbours 1 Pb at 2.15 Å, 1 Pr at 2.20 Å, 4 Ba at 2.71–3.41 Å
Volume 159.5 Å³ per formula unit, formation energy -2.630 eV/atom

### CuIn2
Space group P6_3mc (No. 186), 6 atoms in the conventional cell
Cell: a = 4.350 Å, c = 7.546 Å
In ×2; neighbours 4 Cu at 2.72 Å, 6 In at 3.11–3.17 Å
In ×2; neighbours 3 Cu at 2.67 Å, 6 In at 3.11–3.17 Å
Cu ×2; neighbours 7 In at 2.67–2.73 Å
Volume 61.8 Å³ per formula unit, formation energy 0.038 eV/atom